## Crystal structure (computed, ±0.7 kcal/mol per atom)

Zn2Bi6Ru8O27
Space group C2 (No. 5), 86 atoms in the conventional cell
Cell: a = 10.176 Å, b = 10.096 Å, c = 10.185 Å, β = 90.23 °
Zn ×4 at 0.9160 0.8998 0.3503
Bi ×4 at 0.8700 0.3725 0.8608
Bi ×4 at 0.1381 0.6247 0.3975
Bi ×4 at 0.6275 0.6272 0.8725
Ru ×4 at 0.8775 0.3736 0.3711
Ru ×4 at 0.8748 0.8744 0.8770
Ru ×4 at 0.1236 0.6269 0.8725
Ru ×4 at 0.6255 0.6214 0.3731
O ×4 at 0.5015 0.7470 0.7119
O ×4 at 0.9888 0.7638 0.2140
O ×2 at 0.0000 0.5599 0.0000
O ×2 at 0.5000 0.5060 0.5000
O ×2 at 0.0000 0.9533 0.0000
O ×2 at 0.0000 0.4490 0.5000
O ×4 at 0.7968 0.7491 0.0015
O ×4 at 0.8110 0.2352 0.4860
O ×4 at 0.2363 0.5086 0.5593
O ×4 at 0.7536 0.4974 0.0524
O ×4 at 0.7417 0.7038 0.2479
O ×4 at 0.7490 0.2905 0.2477
O ×4 at 0.9614 0.4985 0.2488
O ×4 at 0.9522 0.0058 0.7579
O ×4 at 0.7572 0.9950 0.2881
O ×2 at 0.0000 0.2520 0.0000
Volume 523.2 Å³ per formula unit, formation energy −1111 kcal/mol